# BaZSn3 in I4mm (No. 107): Z = Ni, Pd and Pt (calculated, from a machine-learned potential, ±0.05 eV per atom)

compound: BaNiSn3, BaPdSn3, BaPtSn3
a (Å): 4.784, 4.856, 4.864
c (Å): 10.860, 11.091, 11.007
volume per formula unit (Å³): 124.3, 130.8, 130.2
Z–Sn distance (Å): 2.53, 2.63, 2.62
formation energy (eV per formula unit): -2.84, -3.68, -3.79

# Be13E in Fm-3c (No. 226): E = Th, Pa, U, Np and Pu (±0.07 eV/atom)

| compound | a (Å) | E–Be distance (Å) | formation energy (eV/atom) |
| --- | --- | --- | --- |
| Be13Th | 10.305 | 3.04 | -0.181 |
| Be13Pa | 10.173 | 2.99 | -0.169 |
| Be13U | 10.160 | 2.98 | -0.134 |
| Be13Np | 10.168 | 2.99 | -0.140 |
| Be13Pu | 10.174 | 2.99 | -0.164 |